Crystal structures (calculated, ±1.2 kcal/mol per atom)

Mg3Au
Space group P6_3/mmc (No. 194), 8 atoms in the conventional cell
Cell: a = 4.652 Å, c = 8.425 Å
Mg ×2 at 0.0000 0.0000 0.2500; neighbours 3 Au at 2.69 Å, 6 Mg at 3.06 Å
Mg ×4 at 0.3333 0.6667 0.9233; neighbours 4 Au at 2.75–3.06 Å, 7 Mg at 2.92–3.06 Å
Au ×2 at 0.3333 0.6667 0.2500; neighbours 11 Mg at 2.69–3.06 Å
Volume 78.9 Å³ per formula unit, formation energy -34 kcal/mol
Same arrangement of atoms: Mg3Hg, Mg3Ir, Mg3Pd, IrAl3

Mg13Au41
Space group P6_3/mcm (No. 193), 108 atoms in the conventional cell
Cell: a = 14.875 Å, c = 9.377 Å
Mg ×2 at 0.0000 0.0000 0.5000; neighbours 12 Au at 2.85 Å
Mg ×6 at 0.0000 0.5544 0.7500; neighbours 12 Au at 2.85–2.89 Å
Mg ×6 at 0.0000 0.2241 0.7500; neighbours 12 Au at 2.83–2.89 Å
Mg ×12 at 0.4465 0.2233 0.5000; neighbours 12 Au at 2.83–2.90 Å
Au ×4 at 0.6667 0.3333 0.5000; neighbours 3 Mg at 2.84 Å, 9 Au at 2.88 Å
Au ×6 at 0.0000 0.8901 0.7500; neighbours 8 Au at 2.83–2.87 Å, 4 Mg at 2.86–2.89 Å
Au ×12 at 0.2215 0.1107 0.5000; neighbours 8 Au at 2.85–2.87 Å, 4 Mg at 2.85–2.90 Å
Au ×12 at 0.8903 0.4452 0.5000; neighbours 8 Au at 2.83–2.88 Å, 4 Mg at 2.85 Å
Au ×12 at 0.5525 0.3311 0.7500; neighbours 3 Mg at 2.83–2.85 Å, 9 Au at 2.83–2.91 Å
Au ×12 at 0.6666 0.5559 0.7500; neighbours 4 Mg at 2.83–2.87 Å, 8 Au at 2.84–2.90 Å
Au ×12 at 0.3325 0.2214 0.7500; neighbours 8 Au at 2.83–2.87 Å, 4 Mg at 2.85–2.89 Å
Au ×12 at 0.0000 0.6683 0.5002; neighbours 4 Mg at 2.84–2.89 Å, 8 Au at 2.85–2.87 Å
Volume 898.5 Å³ per formula unit, formation energy -447 kcal/mol